Crystal structures (calculated, ±1.2 kcal/mol per atom)

### Li9Mn7O16
Space group C2/m (No. 12), 64 atoms in the conventional cell
Cell: a = 38.218 Å, b = 2.805 Å, c = 5.261 Å, β = 90.91 °
Li ×4 at 0.5592 0.0000 0.8555
Li ×4 at 0.6865 0.0000 0.4515
Li ×4 at 0.8134 0.0000 0.0514
Li ×4 at 0.9437 0.0000 0.6321
Li ×2 at 0.0000 0.5000 0.5000
Mn ×2 at 0.0000 0.0000 0.0000
Mn ×4 at 0.6237 0.5000 0.6463
Mn ×4 at 0.7499 0.5000 0.2499
Mn ×4 at 0.8759 0.5000 0.8522
O ×4 at 0.5279 0.0000 0.1526
O ×4 at 0.6534 0.0000 0.7793
O ×4 at 0.7791 0.0000 0.3844
O ×4 at 0.9036 0.0000 0.9958
O ×4 at 0.5283 0.5000 0.7092
O ×4 at 0.6535 0.5000 0.2837
O ×4 at 0.7792 0.5000 0.8850
O ×4 at 0.9048 0.5000 0.4942
Volume 282.0 Å³ per formula unit, formation energy -1574 kcal/mol

---

### Na24Ca10Nb2Si9S9O72
Space group P1 (No. 1), 126 atoms in the conventional cell
Cell: a = 9.097 Å, b = 9.146 Å, c = 22.103 Å, α = 89.55 °, β = 89.81 °, γ = 60.33 °
Na: neighbours 6 to 9 O at 2.17–3.04 Å
Ca: neighbours 6 to 8 O at 2.20–3.14 Å
Nb: neighbours 6 O at 1.83–2.30 Å
Si: neighbours 4 O at 1.58–1.75 Å
S: neighbours 4 O at 1.45–1.51 Å
O: neighbours 0 to 1 Si at 1.58–1.75 Å, 1 to 4 Na at 2.17–3.04 Å, 0 to 2 Ca at 2.20–3.14 Å, 0 to 1 S at 1.45–1.51 Å, 0 to 1 Nb at 1.83–2.30 Å
Volume 1597.9 Å³ per formula unit, formation energy -7441 kcal/mol

---

### Tb2CuAl
Space group P4/mmm (No. 123), 4 atoms in the conventional cell
Cell: a = 3.442 Å, c = 7.411 Å
Tb ×2 at 0.0000 0.0000 0.2633
Al ×1 at 0.5000 0.5000 0.0000
Cu ×1 at 0.5000 0.5000 0.5000
Volume 87.8 Å³ per formula unit, formation energy -32 kcal/mol
Same arrangement of atoms: Ce2AgIn, MgCe2Zn

---

### LaIrSn
Space group P-62m (No. 189), 9 atoms in the conventional cell
Cell: a = 7.480 Å, c = 4.186 Å
La ×3 at 0.5854 0.0000 0.5000
Sn ×3 at 0.2471 0.0000 0.0000
Ir ×2 at 0.3333 0.6667 0.0000
Ir ×1 at 0.0000 0.0000 0.5000
Volume 67.6 Å³ per formula unit, formation energy -58 kcal/mol
Same arrangement of atoms: GdCuCd, NdIrSn, TbPtSn, NaBaBi

---

### CoNi
Space group R-3m (No. 166), 6 atoms in the conventional cell
Cell: a = 2.467 Å, c = 12.208 Å
Co ×3 at 0.6667 0.3333 0.3333
Ni ×3 at 0.3333 0.6667 0.1667
Volume 21.5 Å³ per formula unit, formation energy 0 kcal/mol
Same arrangement of atoms: MnIr, CrPd, PdCu, FeAu

---

### Sr3Cu2Pr3Mn2O13
Space group Amm2 (No. 38), 46 atoms in the conventional cell
Cell: a = 5.409 Å, b = 5.409 Å, c = 19.826 Å
Sr ×2 at 0.5000 0.5000 0.8184
Sr ×2 at 0.0000 0.0000 0.9992
Sr ×2 at 0.5000 0.5000 0.9971
Pr ×2 at 0.0000 0.0000 0.8223
Pr ×2 at 0.5000 0.0000 0.6803
Pr ×2 at 0.0000 0.5000 0.6799
Mn ×2 at 0.5000 0.5000 0.5943
Mn ×2 at 0.5000 0.0000 0.9054
Cu ×2 at 0.0000 0.0000 0.5965
Cu ×2 at 0.0000 0.5000 0.9015
O ×2 at 0.5000 0.5000 0.6940
O ×2 at 0.0000 0.0000 0.7095
O ×2 at 0.0000 0.5000 0.7897
O ×2 at 0.5000 0.0000 0.7994
O ×8 at 0.7479 0.7518 0.5970
O ×8 at 0.7532 0.2452 0.9058
O ×2 at 0.5000 0.5000 0.5008
Volume 290.0 Å³ per formula unit, formation energy -1435 kcal/mol

---

### K4Na4VMo7O20
Space group P1 (No. 1), 144 atoms in the conventional cell
Cell: a = 10.954 Å, b = 11.206 Å, c = 17.021 Å, α = 109.19 °, β = 108.45 °, γ = 90.45 °
K: neighbours 9 to 10 O at 2.45–3.44 Å
Na: neighbours 7 to 9 O at 2.16–3.04 Å
V: neighbours 4 O at 1.75–1.87 Å, 0 to 1 Mo at 2.77 Å
Mo: neighbours 4 to 6 O at 1.81–2.37 Å, 0 to 2 Mo at 2.39–2.88 Å, 0 to 1 V at 2.77 Å
O: neighbours 0 to 3 Mo at 1.81–2.37 Å, 0 to 4 Na at 2.16–3.04 Å, 0 to 4 K at 2.45–3.44 Å, 0 to 2 V at 1.75–1.87 Å
Volume 464.3 Å³ per formula unit, formation energy -1596 kcal/mol

---

### TiPd3
Space group P6_3/mmc (No. 194), 16 atoms in the conventional cell
Cell: a = 5.473 Å, c = 8.930 Å
Ti ×2 at 0.0000 0.0000 0.5000
Ti ×2 at 0.3333 0.6667 0.2500
Pd ×6 at 0.5000 0.5000 0.5000
Pd ×6 at 0.8331 0.1669 0.2500
Volume 57.9 Å³ per formula unit, formation energy -63 kcal/mol
Same arrangement of atoms: TiNi3, HfPt3, ZrPt3, NpPt3